## Crystal structures (calculated, machine-learned potential, ±0.05 eV per atom)

ZrRu2Sn
Space group Fm-3m (No. 225), 16 atoms in the conventional cell
Cell: a = 6.395 Å
Zr ×4 at 0.0000 0.0000 0.0000; neighbours 8 Ru at 2.77 Å, 6 Sn at 3.20 Å
Sn ×4 at 0.5000 0.0000 0.0000; neighbours 8 Ru at 2.77 Å, 6 Zr at 3.20 Å
Ru ×8 at 0.7500 0.7500 0.2500; neighbours 4 Zr at 2.77 Å, 4 Sn at 2.77 Å, 6 Ru at 3.20 Å
Volume 65.4 Å³ per formula unit, formation energy -2.75 eV per formula unit

---

Ta3Ru
Space group Fm-3m (No. 225), 16 atoms in the conventional cell
Cell: a = 6.416 Å
Ta ×8 at 0.2500 0.2500 0.2500; neighbours 10 Ta at 2.78–3.21 Å, 4 Ru at 2.78 Å
Ta ×4 at 0.0000 0.5000 0.0000; neighbours 8 Ta at 2.78 Å, 6 Ru at 3.21 Å
Ru ×4 at 0.0000 0.0000 0.0000; neighbours 14 Ta at 2.78–3.21 Å
Volume 66.0 Å³ per formula unit, formation energy -0.91 eV per formula unit

---

TaRu3
Space group Pm-3m (No. 221), 4 atoms in the conventional cell
Cell: a = 3.864 Å
Ta ×1 at 0.5000 0.5000 0.5000; neighbours 12 Ru at 2.73 Å, 6 Ta at 3.86 Å
Ru ×3 at 0.5000 0.0000 0.0000; neighbours 4 Ta at 2.73 Å, 8 Ru at 2.73 Å
Volume 57.7 Å³ per formula unit, formation energy -0.76 eV per formula unit